## Crystal structures of XeSbTe7SClO9F36 (computed, ±9 kcal/mol)

A) P-1, 870.9 Å³ per formula unit, relative energy 0.0 kcal/mol
   Sb: 6 O at 1.94–1.96 Å
   Te: 5 F at 1.81–1.84 Å, 1 O at 1.83–1.94 Å
   S: 2 O at 1.40–1.44 Å, 1 F at 1.52 Å, 1 Cl at 1.94 Å
   Xe: 2 O at 1.98–2.43 Å
   Cl: 1 S at 1.94 Å
   O: 0 to 1 S at 1.40–1.44 Å, 0 to 1 Te at 1.83–1.94 Å, 0 to 1 Xe at 1.98–2.43 Å, 0 to 1 Sb at 1.94–1.96 Å
   F: 0 to 1 Te at 1.81–1.84 Å, 0 to 1 S at 1.52 Å
B) P-1, 873.2 Å³ per formula unit, relative energy 1.1 kcal/mol
   Sb: 6 O at 1.94 Å
   Te: 5 F at 1.81–1.84 Å, 1 O at 1.83–1.94 Å
   S: 2 O at 1.40–1.43 Å, 1 F at 1.53 Å, 1 Cl at 1.95 Å
   Xe: 2 O at 1.96–2.51 Å
   Cl: 1 S at 1.95 Å
   O: 0 to 1 Te at 1.83–1.94 Å, 0 to 1 Sb at 1.94 Å, 0 to 1 S at 1.40–1.43 Å, 0 to 1 Xe at 1.96–2.51 Å
   F: 0 to 1 Te at 1.81–1.84 Å, 0 to 1 S at 1.53 Å